Relaxed crystal structures (computed, ±0.05 eV per atom)

ErNi4In
Space group F-43m (No. 216), 24 atoms in the conventional cell
Cell: a = 6.976 Å
Er ×4 at 0.0000 0.5000 0.5000; neighbours 12 Ni at 2.89 Å, 4 In at 3.02 Å
In ×4 at 0.7500 0.7500 0.2500; neighbours 12 Ni at 2.89 Å, 4 Er at 3.02 Å
Ni ×16 at 0.8758 0.3758 0.1242; neighbours 6 Ni at 2.45–2.48 Å, 3 In at 2.89 Å, 3 Er at 2.89 Å
Volume 84.9 Å³ per formula unit, formation energy -2.64 eV per formula unit

Er5Ni2In4
Space group Pbam (No. 55), 22 atoms in the conventional cell
Cell: a = 7.843 Å, b = 17.664 Å, c = 3.517 Å
Er ×2 at 0.0000 0.5000 0.0000; neighbours 8 In at 3.15–3.25 Å, 6 Er at 3.35–4.36 Å
Er ×4 at 0.2456 0.2784 0.0000; neighbours 4 Ni at 2.85–2.87 Å, 6 In at 3.19–3.28 Å, 7 Er at 3.52–4.36 Å
Er ×4 at 0.1198 0.0861 0.0000; neighbours 2 Ni at 2.72 Å, 6 In at 3.11–3.34 Å, 6 Er at 3.35–3.79 Å
In ×4 at 0.2056 0.9302 0.5000; neighbours 1 Ni at 2.87 Å, 8 Er at 3.11–3.34 Å, 3 In at 3.21–3.52 Å
In ×4 at 0.0702 0.6518 0.5000; neighbours 2 Ni at 2.79–3.27 Å, 8 Er at 3.19–3.28 Å, 3 In at 3.21–3.52 Å
Ni ×4 at 0.0249 0.1960 0.5000; neighbours 6 Er at 2.72–2.87 Å, 3 In at 2.79–3.27 Å
Volume 243.7 Å³ per formula unit, formation energy -6.94 eV per formula unit

Er2Ni2In
Space group P4/mbm (No. 127), 10 atoms in the conventional cell
Cell: a = 7.299 Å, c = 3.586 Å
Er ×4 at 0.1735 0.6735 0.5000; neighbours 6 Ni at 2.77–2.83 Å, 4 In at 3.24 Å, 7 Er at 3.58–3.82 Å
In ×2 at 0.5000 0.5000 0.0000; neighbours 4 Ni at 2.90 Å, 8 Er at 3.24 Å
Ni ×4 at 0.6216 0.1216 0.0000; neighbours 1 Ni at 2.51 Å, 6 Er at 2.77–2.83 Å, 2 In at 2.90 Å
Volume 95.5 Å³ per formula unit, formation energy -2.85 eV per formula unit

---

Relaxed crystal structure

ErNiIn
Space group P-62m (No. 189), 9 atoms in the conventional cell
Cell: a = 7.356 Å, c = 3.703 Å
Er ×3 at 0.0000 0.5910 0.0000; neighbours 5 Ni at 2.90–3.01 Å, 6 In at 3.08–3.22 Å, 6 Er at 3.70–3.86 Å
In ×3 at 0.2560 0.0000 0.5000; neighbours 4 Ni at 2.64–2.78 Å, 6 Er at 3.08–3.22 Å, 2 In at 3.26 Å
Ni ×2 at 0.3333 0.6667 0.5000; neighbours 3 In at 2.78 Å, 6 Er at 2.90 Å
Ni ×1 at 0.0000 0.0000 0.0000; neighbours 6 In at 2.64 Å, 3 Er at 3.01 Å
Volume 57.8 Å³ per formula unit, formation energy -1.81 eV per formula unit